Crystal structures (computed, from a machine-learned potential, ±0.05 eV per atom)

MgTm5
Space group R32 (No. 155), 18 atoms in the conventional cell
Cell: a = 5.983 Å, c = 16.613 Å
Tm ×9 at 0.0000 0.6618 0.0000
Tm ×6 at 0.3333 0.6667 0.8325
Mg ×3 at 0.6667 0.3333 0.8333
Volume 171.7 Å³ per formula unit, formation energy 0.11 eV per formula unit
Same arrangement of atoms: MgTb5, MgAg5, MgPb5, Sr5Mg

---

Mg3Tm
Space group Fm-3m (No. 225), 16 atoms in the conventional cell
Cell: a = 7.247 Å
Tm ×4 at 0.0000 0.0000 0.0000
Mg ×8 at 0.7500 0.7500 0.2500
Mg ×4 at 0.0000 0.5000 0.0000
Volume 95.1 Å³ per formula unit, formation energy -0.22 eV per formula unit
Same arrangement of atoms: Li3Pm, Mg3Sm, IrGe3, Na3Ca

---

Mg2Tm
Space group P6/mmm (No. 191), 3 atoms in the conventional cell
Cell: a = 5.154 Å, c = 3.313 Å
Tm ×1 at 0.0000 0.0000 0.0000
Mg ×2 at 0.6667 0.3333 0.5000
Volume 76.2 Å³ per formula unit, formation energy -0.20 eV per formula unit
Same arrangement of atoms: ZrTi2, Li2Pd, Li2Pt

---

Mg5Tm
Space group Cmmm (No. 65), 12 atoms in the conventional cell
Cell: a = 4.499 Å, b = 13.485 Å, c = 4.741 Å
Tm ×2 at 0.0000 0.0000 0.0000
Mg ×4 at 0.0000 0.1662 0.5000
Mg ×2 at 0.5000 0.0000 0.5000
Mg ×4 at 0.5000 0.1739 0.0000
Volume 143.8 Å³ per formula unit, formation energy -0.21 eV per formula unit

---

Mg2Tm
Space group P6_3/mmc (No. 194), 12 atoms in the conventional cell
Cell: a = 5.991 Å, c = 9.706 Å
Tm ×4 at 0.3333 0.6667 0.9367
Mg ×6 at 0.8291 0.6582 0.7500
Mg ×2 at 0.0000 0.0000 0.0000
Volume 75.4 Å³ per formula unit, formation energy -0.25 eV per formula unit
Same arrangement of atoms: ScTc2, GdRe2, Cu2Cd, Be2Mo

---

Mg5Tm
Space group C2/m (No. 12), 12 atoms in the conventional cell
Cell: a = 11.859 Å, b = 3.662 Å, c = 6.966 Å, β = 107.62 °
Tm ×2 at 0.5000 0.0000 0.5000
Mg ×4 at 0.8257 0.0000 0.6709
Mg ×4 at 0.6714 0.5000 0.8426
Mg ×2 at 0.5000 0.0000 0.0000
Volume 144.2 Å³ per formula unit, formation energy -0.05 eV per formula unit

---

Mg24Tm5
Space group I-43m (No. 217), 58 atoms in the conventional cell
Cell: a = 11.173 Å
Tm ×8 at 0.8138 0.8138 0.8138
Tm ×2 at 0.5000 0.5000 0.5000
Mg ×24 at 0.5902 0.7805 0.5902
Mg ×24 at 0.6441 0.0331 0.6441
Volume 697.5 Å³ per formula unit, formation energy -1.42 eV per formula unit
Same arrangement of atoms: Mg24Tb5, Mg24Ho5, Mg24Lu5, Mg24Dy5

---

MgTm3
Space group P6_3/mmc (No. 194), 8 atoms in the conventional cell
Cell: a = 6.859 Å, c = 5.510 Å
Tm ×6 at 0.1682 0.3363 0.2500
Mg ×2 at 0.6667 0.3333 0.2500
Volume 112.2 Å³ per formula unit, formation energy 0.00 eV per formula unit
Same arrangement of atoms: Na3Ag, Na3Cd, ErTm3, Ba3Tb